Lowest-energy products of mixtures of solids, 0 K (calculated)

LaF3 + AgF: no products of lower energy found

MgO + Tb2O3: no products of lower energy found

BeS + Sc2S3: no products of lower energy found

MoO3 + Cd -> CdO + MoO2
Formation energies (kJ/mol): MoO3 -753; Cd 0; CdO -257; MoO2 -588.
ΔE = 1×(-257) + 1×(-588) − 1×(-753) − 1×(0) = -92 ± 10 kJ/mol

CeF3 + Ru: no products of lower energy found

Ac2S3 + Na2S: no products of lower energy found

* * *

LaOF polymorphs (±0.5 kcal/mol)

1) P4/nmm, 47.7 Å³ per formula unit, relative energy 0.4 kcal/mol
   La: 4 O at 2.38 Å, 4 F at 2.61 Å
   O: 4 La at 2.38 Å
   F: 4 La at 2.61 Å
2) F-43m, 46.7 Å³ per formula unit, relative energy 3.1 kcal/mol
   La: 4 F at 2.48 Å, 4 O at 2.48 Å
   O: 4 La at 2.48 Å
   F: 4 La at 2.48 Å
3) R-3m, 47.1 Å³ per formula unit, relative energy 0.0 kcal/mol
   La: 4 O at 2.41 Å, 4 F at 2.57 Å
   O: 4 La at 2.41 Å
   F: 4 La at 2.57 Å

* * *

Lowest-energy products of mixtures of solids, 0 K

LaF3 + ZnF2: no products of lower energy found

Hg2Cl2 + PmCl3: no products of lower energy found